Crystal structures of CoCr2Se4 (calculated, from a machine-learned potential, ±5 kJ/mol)

A) P-1, 136.8 Å³ per formula unit, energy above the lowest 221.8 kJ/mol
   Cr: 5 Se at 2.48–2.59 Å
   Co: 4 Se at 2.34 Å
   Se: 1 Co at 2.34 Å, 0 to 1 Se at 2.49 Å, 2 to 3 Cr at 2.48–2.59 Å
B) P1, 127.6 Å³ per formula unit, energy above the lowest 92.6 kJ/mol
   Cr: 5 to 6 Se at 2.42–2.84 Å
   Co: 5 to 6 Se at 2.30–2.67 Å
   Se: 2 to 4 Cr at 2.42–2.84 Å, 0 to 4 Co at 2.30–2.67 Å, 0 to 1 Se at 2.55–2.60 Å
C) C2/m, 125.5 Å³ per formula unit, energy above the lowest 0.0 kJ/mol
   Cr: 6 Se at 2.47–2.58 Å
   Co: 6 Se at 2.45–2.51 Å
   Se: 1 to 2 Co at 2.45–2.51 Å, 3 Cr at 2.47–2.58 Å
D) P-1, 135.6 Å³ per formula unit, energy above the lowest 145.3 kJ/mol
   Cr: 6 Se at 2.50–2.57 Å
   Co: 4 Se at 2.38–2.42 Å
   Se: 1 Co at 2.38–2.42 Å, 3 Cr at 2.50–2.57 Å